Crystal structures (calculated, ±0.05 eV/atom)

### Na8BeAl4Si7Br2O24
Space group P-4 (No. 81), 46 atoms in the conventional cell
Cell: a = 8.818 Å, c = 8.973 Å
Na ×4 at 0.1877 0.3187 0.5445; neighbours 3 O at 2.28–2.38 Å, 1 Br at 2.92 Å
Na ×4 at 0.8271 0.7040 0.9558; neighbours 5 O at 2.31–2.96 Å, 1 Br at 3.03 Å
Be ×1 at 0.0000 0.0000 0.0000; neighbours 4 O at 1.62 Å
Al ×4 at 0.7498 0.4917 0.2505; neighbours 4 O at 1.73–1.75 Å
Si ×1 at 0.0000 0.0000 0.5000; neighbours 4 O at 1.62 Å
Si ×1 at 0.5000 0.5000 0.5000; neighbours 4 O at 1.61 Å
Si ×4 at 0.7588 0.9943 0.7527; neighbours 4 O at 1.58–1.67 Å
Si ×1 at 0.5000 0.5000 0.0000; neighbours 4 O at 1.62 Å
Br ×2 at 0.5000 0.0000 0.2556; neighbours 4 Na at 2.92–3.03 Å
O ×4 at 0.3562 0.4496 0.4015; neighbours 1 Si at 1.61 Å, 1 Al at 1.73 Å, 1 Na at 2.28 Å
O ×4 at 0.8420 0.3253 0.3052; neighbours 1 Si at 1.62 Å, 1 Al at 1.75 Å, 2 Na at 2.30–2.96 Å
O ×4 at 0.9498 0.8582 0.3965; neighbours 2 Si at 1.62–1.67 Å, 1 Na at 2.38 Å
O ×4 at 0.8561 0.9573 0.8960; neighbours 1 Si at 1.58 Å, 1 Be at 1.62 Å, 2 Na at 2.31–2.68 Å
O ×4 at 0.3602 0.8723 0.7885; neighbours 1 Si at 1.61 Å, 1 Al at 1.73 Å, 1 Na at 2.40 Å
O ×4 at 0.4403 0.3579 0.9023; neighbours 1 Si at 1.62 Å, 1 Al at 1.73 Å, 1 Na at 2.47 Å
Volume 697.6 Å³ per formula unit, formation energy -2.958 eV/atom

### Na4Ca4Be4AlSi7O24F4
Space group P1 (No. 1), 48 atoms in the conventional cell
Cell: a = 8.878 Å, b = 8.880 Å, c = 8.924 Å, α = 107.49 °, β = 107.76 °, γ = 112.85 °
Na ×1 at 0.8350 0.9872 0.3264; neighbours 6 O at 2.30–2.84 Å, 2 F at 2.37–2.63 Å
Na ×1 at 0.6621 0.5121 0.6763; neighbours 6 O at 2.29–2.85 Å, 2 F at 2.36–2.68 Å
Na ×1 at 0.0115 0.3305 0.8486; neighbours 6 O at 2.29–2.85 Å, 2 F at 2.36–2.65 Å
Na ×1 at 0.5181 0.1739 0.1736; neighbours 5 O at 2.31–2.68 Å, 2 F at 2.37–2.51 Å
Ca ×1 at 0.1555 0.9865 0.6397; neighbours 7 O at 2.34–2.73 Å, 1 F at 2.51 Å
Ca ×1 at 0.3367 0.4996 0.3482; neighbours 7 O at 2.37–2.73 Å, 1 F at 2.52 Å
Ca ×1 at 0.0106 0.6616 0.1638; neighbours 7 O at 2.36–2.70 Å, 1 F at 2.54 Å
Ca ×1 at 0.4990 0.8487 0.8356; neighbours 7 O at 2.36–2.68 Å, 1 F at 2.52 Å
Be ×1 at 0.2209 0.0771 0.3552; neighbours 1 F at 1.57 Å, 3 O at 1.58–1.66 Å
Be ×1 at 0.7248 0.8641 0.6431; neighbours 1 F at 1.57 Å, 3 O at 1.57–1.66 Å
Be ×1 at 0.9249 0.2807 0.1429; neighbours 3 O at 1.57–1.65 Å, 1 F at 1.58 Å
Be ×1 at 0.1301 0.7640 0.8509; neighbours 1 F at 1.53 Å, 3 O at 1.56–1.75 Å
Al ×1 at 0.4977 0.5014 0.9989; neighbours 4 O at 1.75 Å
Si ×1 at 0.4972 0.9978 0.5025; neighbours 4 O at 1.62–1.65 Å
Si ×1 at 0.0038 0.5040 0.4983; neighbours 4 O at 1.61–1.64 Å
Si ×1 at 0.2182 0.3605 0.6325; neighbours 4 O at 1.59–1.66 Å
Si ×1 at 0.7253 0.5862 0.3653; neighbours 4 O at 1.59–1.66 Å
Si ×1 at 0.6393 0.2743 0.8587; neighbours 4 O at 1.60–1.66 Å
Si ×1 at 0.4119 0.7850 0.1417; neighbours 4 O at 1.59–1.66 Å
Si ×1 at 0.9952 0.0047 0.0140; neighbours 4 O at 1.59–1.71 Å
O ×1 at 0.8892 0.7376 0.3574; neighbours 1 Si at 1.59 Å, 2 Ca at 2.37–2.40 Å, 1 Na at 2.52 Å
O ×1 at 0.3776 0.5339 0.6418; neighbours 1 Si at 1.59 Å, 2 Ca at 2.36–2.44 Å, 1 Na at 2.54 Å
O ×1 at 0.2621 0.6239 0.1533; neighbours 1 Si at 1.59 Å, 2 Ca at 2.39–2.41 Å, 1 Na at 2.58 Å
O ×1 at 0.4671 0.1100 0.8466; neighbours 1 Si at 1.60 Å, 2 Ca at 2.36–2.42 Å, 1 Na at 2.65 Å
O ×1 at 0.2704 0.3515 0.8206; neighbours 1 Si at 1.64 Å, 1 Al at 1.75 Å, 1 Na at 2.33 Å, 1 Ca at 2.73 Å
O ×1 at 0.5295 0.4506 0.1770; neighbours 1 Si at 1.63 Å, 1 Al at 1.75 Å, 1 Na at 2.41 Å, 1 Ca at 2.69 Å
O ×1 at 0.6466 0.4712 0.9192; neighbours 1 Si at 1.64 Å, 1 Al at 1.75 Å, 1 Na at 2.34 Å, 1 Ca at 2.70 Å
O ×1 at 0.5449 0.7301 0.0755; neighbours 1 Si at 1.64 Å, 1 Al at 1.76 Å, 1 Na at 2.39 Å, 1 Ca at 2.65 Å
O ×1 at 0.2839 0.9466 0.4228; neighbours 1 Si at 1.62 Å, 1 Be at 1.66 Å, 2 Ca at 2.43–2.53 Å
O ×1 at 0.5342 0.8699 0.5862; neighbours 1 Si at 1.62 Å, 1 Be at 1.64 Å, 2 Ca at 2.39–2.73 Å
O ×1 at 0.0531 0.4740 0.3362; neighbours 1 Si at 1.61 Å, 1 Be at 1.65 Å, 2 Ca at 2.40–2.64 Å
O ×1 at 0.1328 0.7151 0.6630; neighbours 1 Be at 1.61 Å, 1 Si at 1.62 Å, 2 Ca at 2.42–2.68 Å
O ×1 at 0.0394 0.9350 0.1577; neighbours 1 Si at 1.59 Å, 1 Be at 1.63 Å, 1 Ca at 2.36 Å, 1 Na at 2.77 Å
O ×1 at 0.7900 0.8764 0.8433; neighbours 1 Si at 1.61 Å, 1 Be at 1.66 Å, 1 Ca at 2.48 Å, 1 Na at 2.68 Å
O ×1 at 0.0658 0.2206 0.1030; neighbours 1 Si at 1.60 Å, 1 Be at 1.63 Å, 1 Ca at 2.37 Å, 1 Na at 2.71 Å
O ×1 at 0.1017 0.9546 0.8921; neighbours 1 Si at 1.71 Å, 1 Be at 1.75 Å, 1 Ca at 2.51 Å
O ×1 at 0.1555 0.1599 0.4875; neighbours 1 Be at 1.58 Å, 1 Si at 1.60 Å, 1 Na at 2.30 Å, 1 Ca at 2.34 Å
O ×1 at 0.6665 0.6644 0.5091; neighbours 1 Be at 1.57 Å, 1 Si at 1.60 Å, 1 Na at 2.29 Å, 1 Ca at 2.37 Å
O ×1 at 0.8414 0.3311 0.9964; neighbours 1 Be at 1.57 Å, 1 Si at 1.60 Å, 1 Na at 2.29 Å, 1 Ca at 2.38 Å
O ×1 at 0.3304 0.8544 0.0064; neighbours 1 Be at 1.56 Å, 1 Si at 1.62 Å, 1 Na at 2.31 Å, 1 Ca at 2.44 Å
O ×1 at 0.0258 0.3676 0.5810; neighbours 2 Si at 1.64–1.66 Å, 2 Na at 2.54–2.84 Å
O ×1 at 0.7856 0.4459 0.4169; neighbours 2 Si at 1.64–1.66 Å, 2 Na at 2.33–2.85 Å
O ×1 at 0.6311 0.2161 0.6597; neighbours 2 Si at 1.64–1.66 Å, 2 Na at 2.49–2.85 Å
O ×1 at 0.5537 0.9744 0.3406; neighbours 2 Si at 1.65 Å, 2 Na at 2.50–2.68 Å
F ×1 at 0.8882 0.0195 0.6434; neighbours 1 Be at 1.57 Å, 2 Na at 2.36–2.63 Å, 1 Ca at 2.51 Å
F ×1 at 0.3788 0.2360 0.3527; neighbours 1 Be at 1.57 Å, 2 Na at 2.37–2.68 Å, 1 Ca at 2.52 Å
F ×1 at 0.9747 0.6149 0.8573; neighbours 1 Be at 1.53 Å, 2 Na at 2.36–2.65 Å, 1 Ca at 2.54 Å
F ×1 at 0.7625 0.1149 0.1372; neighbours 1 Be at 1.58 Å, 2 Na at 2.37–2.51 Å, 1 Ca at 2.52 Å
Volume 542.6 Å³ per formula unit, formation energy -3.221 eV/atom

### Ca4Be2Al2H2Si9O28
Space group Cmcm (No. 63), 188 atoms in the conventional cell
Cell: a = 23.106 Å, b = 4.997 Å, c = 19.386 Å
Ca ×16 at 0.4157 0.7551 0.1524; neighbours 7 O at 2.32–2.63 Å
Be ×8 at 0.1249 0.6836 0.2500; neighbours 4 O at 1.62–1.67 Å
Al ×8 at 0.4039 0.5000 0.0000; neighbours 4 O at 1.73–1.74 Å
Si ×8 at 0.1707 0.5000 0.0000; neighbours 4 O at 1.61 Å
Si ×4 at 0.5000 0.2174 0.2500; neighbours 4 O at 1.61–1.65 Å
Si ×8 at 0.0000 0.7744 0.1046; neighbours 4 O at 1.58–1.69 Å
Si ×16 at 0.2142 0.6470 0.1431; neighbours 4 O at 1.60–1.63 Å
H ×8 at 0.3393 0.5686 0.2500; neighbours 1 O at 0.97 Å
O ×8 at 0.3792 0.5097 0.2500; neighbours 1 H at 0.97 Å, 1 Be at 1.63 Å, 2 Ca at 2.41 Å
O ×8 at 0.0000 0.9222 0.1831; neighbours 2 Si at 1.65–1.69 Å, 2 Ca at 2.63 Å
O ×16 at 0.2330 0.9483 0.1650; neighbours 2 Si at 1.62 Å
O ×16 at 0.0579 0.8980 0.0719; neighbours 1 Si at 1.60 Å, 1 Al at 1.73 Å, 1 Ca at 2.45 Å
O ×8 at 0.0589 0.5448 0.2500; neighbours 1 Si at 1.61 Å, 1 Be at 1.67 Å, 2 Ca at 2.45 Å
O ×16 at 0.1547 0.5701 0.1800; neighbours 1 Si at 1.60 Å, 1 Be at 1.62 Å, 1 Ca at 2.33 Å
O ×16 at 0.3679 0.7707 0.0371; neighbours 1 Si at 1.62 Å, 1 Al at 1.74 Å, 1 Ca at 2.49 Å
O ×8 at 0.5000 0.0397 0.6142; neighbours 1 Si at 1.58 Å, 2 Ca at 2.32 Å
O ×16 at 0.2088 0.6386 0.0598; neighbours 2 Si at 1.61 Å
Volume 559.6 Å³ per formula unit, formation energy -3.201 eV/atom

### Ca4Be3AlH3Si9O28
Space group C2/m (No. 12), 192 atoms in the conventional cell
Cell: a = 4.949 Å, b = 23.101 Å, c = 19.387 Å, β = 90.62 °
Ca ×8 at 0.2517 0.9162 0.6521; neighbours 7 O at 2.30–2.60 Å
Ca ×8 at 0.2691 0.9188 0.8441; neighbours 7 O at 2.35–2.69 Å
Be ×8 at 0.8292 0.8759 0.7499; neighbours 4 O at 1.63–1.66 Å
Be ×4 at 0.2051 0.5000 0.8983; neighbours 4 O at 1.60–1.66 Å
Al ×4 at 0.5000 0.9043 0.5000; neighbours 4 O at 1.73 Å
Si ×8 at 0.8574 0.7860 0.6432; neighbours 4 O at 1.60–1.63 Å
Si ×8 at 0.8712 0.7861 0.8545; neighbours 4 O at 1.59–1.63 Å
Si ×4 at 0.2785 0.5000 0.7536; neighbours 4 O at 1.62–1.66 Å
Si ×4 at 0.0000 0.8290 0.5000; neighbours 4 O at 1.61 Å
Si ×4 at 0.0000 0.8296 0.0000; neighbours 4 O at 1.59–1.63 Å
Si ×4 at 0.5000 0.9082 0.0000; neighbours 4 O at 1.59–1.65 Å
Si ×4 at 0.7312 0.0000 0.6053; neighbours 4 O at 1.58–1.69 Å
H ×8 at 0.9402 0.6610 0.7483; neighbours 1 O at 0.97 Å
H ×4 at 0.1136 0.0000 0.9398; neighbours 1 O at 0.96 Å
O ×8 at 0.5541 0.7675 0.6654; neighbours 2 Si at 1.62 Å
O ×8 at 0.5653 0.7677 0.8334; neighbours 2 Si at 1.62 Å
O ×4 at 0.5831 0.0000 0.6833; neighbours 2 Si at 1.66–1.69 Å, 2 Ca at 2.60 Å
O ×4 at 0.5766 0.0000 0.8187; neighbours 1 Si at 1.62 Å, 1 Be at 1.66 Å, 2 Ca at 2.47 Å
O ×8 at 0.8620 0.7910 0.5599; neighbours 2 Si at 1.61 Å
O ×8 at 0.8846 0.7912 0.9380; neighbours 2 Si at 1.59–1.62 Å
O ×8 at 0.2313 0.8678 0.5375; neighbours 1 Si at 1.62 Å, 1 Al at 1.74 Å, 1 Ca at 2.49 Å
O ×8 at 0.2453 0.8690 0.9696; neighbours 2 Si at 1.63–1.65 Å, 1 Ca at 2.69 Å
O ×8 at 0.9627 0.9419 0.7516; neighbours 1 Si at 1.62 Å, 1 Be at 1.66 Å, 2 Ca at 2.40–2.49 Å
O ×8 at 0.9394 0.8454 0.6800; neighbours 1 Si at 1.60 Å, 1 Be at 1.63 Å, 1 Ca at 2.32 Å
O ×8 at 0.9514 0.8457 0.8196; neighbours 1 Si at 1.59 Å, 1 Be at 1.63 Å, 1 Ca at 2.35 Å
O ×8 at 0.6070 0.9421 0.5721; neighbours 1 Si at 1.60 Å, 1 Al at 1.73 Å, 1 Ca at 2.43 Å
O ×8 at 0.5878 0.9424 0.9330; neighbours 1 Si at 1.59 Å, 1 Be at 1.60 Å, 1 Ca at 2.39 Å
O ×4 at 0.0487 0.0000 0.6138; neighbours 1 Si at 1.58 Å, 2 Ca at 2.30 Å
O ×4 at 0.5351 0.5000 0.8942; neighbours 1 H at 0.96 Å, 1 Be at 1.64 Å, 2 Ca at 2.41 Å
O ×8 at 0.5009 0.8788 0.7494; neighbours 1 H at 0.97 Å, 1 Be at 1.63 Å, 2 Ca at 2.36–2.40 Å
Volume 554.0 Å³ per formula unit, formation energy -3.119 eV/atom

### Ca4Be2Al2Si9O28
Space group Cmcm (No. 63), 180 atoms in the conventional cell
Cell: a = 23.059 Å, b = 5.016 Å, c = 19.430 Å
Ca ×16 at 0.4149 0.2583 0.3493; neighbours 7 O at 2.32–2.68 Å
Be ×8 at 0.1255 0.1730 0.2500; neighbours 4 O at 1.60–1.68 Å
Al ×8 at 0.4039 0.0000 0.5000; neighbours 4 O at 1.73 Å
Si ×4 at 0.0000 0.2132 0.2500; neighbours 4 O at 1.61–1.65 Å
Si ×16 at 0.2146 0.1485 0.3570; neighbours 4 O at 1.60–1.62 Å
Si ×8 at 0.1706 0.0000 0.5000; neighbours 4 O at 1.61 Å
Si ×8 at 0.0000 0.2748 0.3953; neighbours 4 O at 1.58–1.69 Å
O ×8 at 0.0000 0.4184 0.3166; neighbours 2 Si at 1.65–1.69 Å, 2 Ca at 2.68 Å
O ×8 at 0.3880 0.9963 0.2500; neighbours 1 Be at 1.65 Å, 2 Ca at 2.42 Å
O ×8 at 0.0589 0.0394 0.2500; neighbours 1 Si at 1.61 Å, 1 Be at 1.68 Å, 2 Ca at 2.46 Å
O ×16 at 0.2084 0.1386 0.4402; neighbours 2 Si at 1.61 Å
O ×8 at 0.5000 0.5387 0.8862; neighbours 1 Si at 1.58 Å, 2 Ca at 2.32 Å
O ×16 at 0.1548 0.0722 0.3202; neighbours 1 Si at 1.60 Å, 1 Be at 1.60 Å, 1 Ca at 2.32 Å
O ×16 at 0.3683 0.2712 0.4632; neighbours 1 Si at 1.62 Å, 1 Al at 1.74 Å, 1 Ca at 2.46 Å
O ×16 at 0.2328 0.4492 0.3360; neighbours 2 Si at 1.62 Å
O ×16 at 0.0579 0.3992 0.4279; neighbours 1 Si at 1.61 Å, 1 Al at 1.73 Å, 1 Ca at 2.44 Å
Volume 561.9 Å³ per formula unit, formation energy -3.200 eV/atom

### Na4BeAlSi4ClO12
Space group Cc (No. 9), 92 atoms in the conventional cell
Cell: a = 8.704 Å, b = 12.445 Å, c = 12.362 Å, β = 90.13 °
Na ×4 at 0.0485 0.2349 0.8248; neighbours 4 O at 2.32–2.91 Å, 1 Cl at 2.80 Å
Na ×4 at 0.4181 0.5520 0.4848; neighbours 4 O at 2.29–2.74 Å, 1 Cl at 2.84 Å
Na ×4 at 0.0797 0.7364 0.6873; neighbours 3 O at 2.29–2.50 Å, 1 Cl at 2.78 Å
Na ×4 at 0.9441 0.4295 0.4998; neighbours 3 O at 2.28–2.46 Å, 1 Cl at 2.80 Å
Be ×4 at 0.2508 0.6220 0.8790; neighbours 4 O at 1.62 Å
Al ×4 at 0.7420 0.6209 0.6227; neighbours 4 O at 1.73 Å
Si ×4 at 0.9936 0.9932 0.7476; neighbours 4 O at 1.58–1.64 Å
Si ×4 at 0.7570 0.3667 0.8693; neighbours 4 O at 1.58–1.64 Å
Si ×4 at 0.0077 0.4992 0.2563; neighbours 4 O at 1.58–1.64 Å
Si ×4 at 0.2479 0.3689 0.6265; neighbours 4 O at 1.58–1.64 Å
Cl ×4 at 0.7529 0.2485 0.4992; neighbours 4 Na at 2.78–2.84 Å
O ×4 at 0.9052 0.3971 0.7936; neighbours 2 Si at 1.64 Å, 1 Na at 2.40 Å
O ×4 at 0.6128 0.4437 0.8369; neighbours 2 Si at 1.63 Å, 1 Na at 2.50 Å
O ×4 at 0.2156 0.7455 0.8463; neighbours 1 Si at 1.58 Å, 1 Be at 1.62 Å, 2 Na at 2.29–2.91 Å
O ×4 at 0.8947 0.8885 0.7077; neighbours 2 Si at 1.64 Å, 1 Na at 2.50 Å
O ×4 at 0.3977 0.4184 0.3087; neighbours 1 Si at 1.58 Å, 1 Be at 1.63 Å, 2 Na at 2.32–2.74 Å
O ×4 at 0.2968 0.3898 0.5056; neighbours 1 Si at 1.58 Å, 1 Be at 1.62 Å, 1 Na at 2.29 Å
O ×4 at 0.1020 0.4529 0.3550; neighbours 1 Si at 1.58 Å, 1 Be at 1.62 Å, 1 Na at 2.28 Å
O ×4 at 0.8999 0.4084 0.2031; neighbours 1 Si at 1.61 Å, 1 Al at 1.73 Å, 1 Na at 2.39 Å
O ×4 at 0.1845 0.2507 0.6545; neighbours 1 Si at 1.61 Å, 1 Al at 1.74 Å, 1 Na at 2.43 Å
O ×4 at 0.8028 0.3991 0.9910; neighbours 1 Si at 1.61 Å, 1 Al at 1.73 Å, 1 Na at 2.46 Å
O ×4 at 0.1119 0.4548 0.6566; neighbours 2 Si at 1.64 Å, 1 Na at 2.44 Å
O ×4 at 0.5838 0.4616 0.1437; neighbours 1 Si at 1.61 Å, 1 Al at 1.74 Å, 1 Na at 2.44 Å
Volume 334.8 Å³ per formula unit, formation energy -2.924 eV/atom